Crystal structures (calculated, ±3 kJ/mol per atom)

### CaIrO3
Space group Pm-3m (No. 221), 5 atoms in the conventional cell
Cell: a = 3.904 Å
Ca ×1 at 0.5000 0.5000 0.5000; neighbours 12 O at 2.76 Å
Ir ×1 at 0.0000 0.0000 0.0000; neighbours 6 O at 1.95 Å
O ×3 at 0.0000 0.0000 0.5000; neighbours 2 Ir at 1.95 Å, 4 Ca at 2.76 Å
Volume 59.5 Å³ per formula unit, formation energy -763 kJ/mol

### Ca4IrO6
Space group C2/c (No. 15), 44 atoms in the conventional cell
Cell: a = 9.185 Å, b = 9.255 Å, c = 6.566 Å, β = 91.42 °
Ca ×4 at 0.5000 0.8871 0.7500; neighbours 8 O at 2.40–2.71 Å
Ca ×8 at 0.3190 0.4307 0.1113; neighbours 8 O at 2.39–2.76 Å
Ca ×4 at 0.5000 0.7489 0.2500; neighbours 6 O at 2.31 Å
Ir ×4 at 0.7500 0.7500 0.5000; neighbours 6 O at 2.01–2.03 Å
O ×8 at 0.2595 0.6859 0.2962; neighbours 1 Ir at 2.03 Å, 5 Ca at 2.31–2.72 Å
O ×8 at 0.4338 0.6387 0.9444; neighbours 1 Ir at 2.02 Å, 5 Ca at 2.32–2.71 Å
O ×8 at 0.3711 0.9249 0.0701; neighbours 1 Ir at 2.01 Å, 5 Ca at 2.32–2.76 Å
Volume 139.5 Å³ per formula unit, formation energy -2786 kJ/mol

### Ca2IrPtO6
Space group C2/m (No. 12), 20 atoms in the conventional cell
Cell: a = 9.852 Å, b = 3.130 Å, c = 7.279 Å, β = 90.10 °
Ca ×4 at 0.7492 0.5000 0.7535; neighbours 8 O at 2.30–2.49 Å
Ir ×2 at 0.5000 0.5000 0.0000; neighbours 6 O at 1.96–2.04 Å
Pt ×2 at 0.0000 0.0000 0.5000; neighbours 6 O at 2.00–2.04 Å
O ×4 at 0.6290 0.0000 0.5460; neighbours 2 Pt at 2.04 Å, 3 Ca at 2.48 Å
O ×4 at 0.6266 0.0000 0.9479; neighbours 2 Ir at 2.04 Å, 3 Ca at 2.43–2.49 Å
O ×4 at 0.9198 0.0000 0.7527; neighbours 1 Ir at 1.96 Å, 1 Pt at 2.00 Å, 2 Ca at 2.30 Å
Volume 112.2 Å³ per formula unit, formation energy -1772 kJ/mol

### Ca2RhIrO6
Space group C2/m (No. 12), 20 atoms in the conventional cell
Cell: a = 9.797 Å, b = 3.114 Å, c = 7.249 Å, β = 90.12 °
Ca ×4 at 0.7498 0.5000 0.7413; neighbours 8 O at 2.33–2.55 Å
Ir ×2 at 0.5000 0.5000 0.0000; neighbours 6 O at 1.93–2.02 Å
Rh ×2 at 0.0000 0.0000 0.5000; neighbours 6 O at 1.97–2.04 Å
O ×4 at 0.9259 0.0000 0.7529; neighbours 1 Ir at 1.93 Å, 1 Rh at 1.97 Å, 2 Ca at 2.33 Å
O ×4 at 0.6292 0.0000 0.5502; neighbours 2 Rh at 2.04 Å, 3 Ca at 2.39–2.43 Å
O ×4 at 0.6265 0.0000 0.9489; neighbours 2 Ir at 2.02 Å, 3 Ca at 2.48–2.55 Å
Volume 110.6 Å³ per formula unit, formation energy -1812 kJ/mol

### Ca2SnIrO6
Space group P2_1/c (No. 14), 20 atoms in the conventional cell
Cell: a = 5.423 Å, b = 5.634 Å, c = 9.396 Å, β = 124.61 °
Ca ×4 at 0.7334 0.5566 0.2494; neighbours 8 O at 2.30–2.75 Å
Sn ×2 at 0.0000 0.0000 0.5000; neighbours 6 O at 2.04–2.06 Å
Ir ×2 at 0.5000 0.0000 0.0000; neighbours 6 O at 2.00–2.04 Å
O ×4 at 0.1514 0.0375 0.7541; neighbours 1 Ir at 2.00 Å, 1 Sn at 2.05 Å, 2 Ca at 2.30–2.38 Å
O ×4 at 0.7476 0.3017 0.4483; neighbours 1 Ir at 2.01 Å, 1 Sn at 2.06 Å, 3 Ca at 2.32–2.75 Å
O ×4 at 0.3571 0.3002 0.0529; neighbours 1 Ir at 2.04 Å, 1 Sn at 2.04 Å, 3 Ca at 2.32–2.72 Å
Volume 118.1 Å³ per formula unit, formation energy -2123 kJ/mol

### Sr7CaIr2O12
Space group R32 (No. 155), 66 atoms in the conventional cell
Cell: a = 9.702 Å, c = 11.636 Å
Sr ×9 at 0.3637 0.3637 0.5000; neighbours 8 O at 2.53–2.77 Å
Sr ×9 at 0.6992 0.6667 0.6667; neighbours 8 O at 2.55–2.76 Å
Sr ×3 at 0.6667 0.3333 0.3333; neighbours 6 O at 2.43 Å
Ca ×3 at 0.0000 0.0000 0.5000; neighbours 6 O at 2.34 Å
Ir ×6 at 0.0000 0.0000 0.7466; neighbours 6 O at 2.04 Å
O ×18 at 0.1557 0.1809 0.6434; neighbours 1 Ir at 2.04 Å, 1 Ca at 2.34 Å, 4 Sr at 2.53–2.76 Å
O ×18 at 0.8247 0.3078 0.4849; neighbours 1 Ir at 2.05 Å, 5 Sr at 2.43–2.77 Å
Volume 316.2 Å³ per formula unit, formation energy -5494 kJ/mol

### SrCa3IrO6
Space group C2 (No. 5), 44 atoms in the conventional cell
Cell: a = 9.172 Å, b = 9.553 Å, c = 6.624 Å, β = 90.69 °
Sr ×4 at 0.1851 0.0686 0.1336; neighbours 8 O at 2.48–2.73 Å
Ca ×2 at 0.5000 0.7486 0.5000; neighbours 6 O at 2.30–2.35 Å
Ca ×2 at 0.5000 0.2515 0.0000; neighbours 6 O at 2.32 Å
Ca ×2 at 0.5000 0.1067 0.5000; neighbours 8 O at 2.41–2.79 Å
Ca ×4 at 0.1823 0.9280 0.6360; neighbours 8 O at 2.39–2.82 Å
Ca ×2 at 0.5000 0.8940 0.0000; neighbours 8 O at 2.40–2.86 Å
Ir ×4 at 0.7474 0.2502 0.2529; neighbours 6 O at 2.01–2.05 Å
O ×4 at 0.4295 0.6393 0.2050; neighbours 1 Ir at 2.01 Å, 3 Ca at 2.30–2.86 Å, 2 Sr at 2.49–2.56 Å
O ×4 at 0.7537 0.1880 0.5431; neighbours 1 Ir at 2.01 Å, 4 Ca at 2.35–2.82 Å, 1 Sr at 2.48 Å
O ×4 at 0.3717 0.9192 0.3303; neighbours 1 Ir at 2.04 Å, 4 Ca at 2.30–2.68 Å, 1 Sr at 2.57 Å
O ×4 at 0.4365 0.3580 0.6941; neighbours 1 Ir at 2.01 Å, 4 Ca at 2.33–2.79 Å, 1 Sr at 2.57 Å
O ×4 at 0.3756 0.0784 0.8214; neighbours 1 Ir at 2.05 Å, 4 Ca at 2.32–2.58 Å, 1 Sr at 2.73 Å
O ×4 at 0.7583 0.8197 0.0401; neighbours 1 Ir at 2.05 Å, 3 Ca at 2.33–2.48 Å, 2 Sr at 2.57–2.69 Å
Volume 145.1 Å³ per formula unit, formation energy -2776 kJ/mol

### Sr2Ca2IrO6
Space group C2 (No. 5), 44 atoms in the conventional cell
Cell: a = 9.441 Å, b = 9.557 Å, c = 6.667 Å, β = 92.25 °
Sr ×2 at 0.0000 0.1168 0.5000; neighbours 8 O at 2.51–2.77 Å
Sr ×4 at 0.8197 0.4336 0.3630; neighbours 8 O at 2.50–2.77 Å
Sr ×2 at 0.0000 0.8842 0.0000; neighbours 8 O at 2.50–2.71 Å
Ca ×2 at 0.0000 0.7513 0.5000; neighbours 6 O at 2.31–2.35 Å
Ca ×2 at 0.0000 0.2489 0.0000; neighbours 6 O at 2.30–2.34 Å
Ca ×4 at 0.8233 0.5701 0.8586; neighbours 8 O at 2.41–2.86 Å
Ir ×4 at 0.2480 0.7496 0.7529; neighbours 6 O at 2.00–2.06 Å
O ×4 at 0.0631 0.6439 0.8057; neighbours 1 Ir at 2.06 Å, 3 Ca at 2.34–2.54 Å, 2 Sr at 2.57–2.71 Å
O ×4 at 0.2326 0.6846 0.4615; neighbours 1 Ir at 2.04 Å, 2 Ca at 2.31–2.44 Å, 3 Sr at 2.61–2.72 Å
O ×4 at 0.6347 0.4225 0.6747; neighbours 1 Ir at 2.03 Å, 2 Ca at 2.35–2.55 Å, 3 Sr at 2.51–2.77 Å
O ×4 at 0.0694 0.3584 0.2954; neighbours 1 Ir at 2.05 Å, 2 Ca at 2.30–2.50 Å, 3 Sr at 2.52–2.77 Å
O ×4 at 0.6352 0.5795 0.1682; neighbours 1 Ir at 2.02 Å, 2 Ca at 2.32–2.78 Å, 3 Sr at 2.50–2.62 Å
O ×4 at 0.2373 0.3071 0.9579; neighbours 1 Ir at 2.00 Å, 3 Ca at 2.34–2.86 Å, 2 Sr at 2.50–2.59 Å
Volume 150.3 Å³ per formula unit, formation energy -2776 kJ/mol